Isostructural EH18B3C2S, E = Tb, Dy, Ho, Er, Tm and Lu, P2_1/c (No. 14) (computed, ±5 kJ/mol per atom)

| compound | a (Å) | b (Å) | c (Å) | β (°) | volume per formula unit (Å³) | E–H distance (Å) | formation energy from the elements (kJ/mol) |
| --- | --- | --- | --- | --- | --- | --- | --- |
| TbH18B3C2S | 5.459 | 21.664 | 7.993 | 99.9 | 232.8 | 2.27 | -630 |
| DyH18B3C2S | 5.442 | 21.570 | 7.980 | 99.9 | 230.7 | 2.25 | -639 |
| HoH18B3C2S | 5.412 | 21.541 | 7.942 | 99.9 | 228.0 | 2.24 | -643 |
| ErH18B3C2S | 5.392 | 21.470 | 7.920 | 99.9 | 225.8 | 2.23 | -645 |
| TmH18B3C2S | 5.378 | 21.371 | 7.920 | 100.0 | 224.1 | 2.22 | -636 |
| LuH18B3C2S | 5.350 | 21.306 | 7.908 | 100.0 | 221.9 | 2.20 | -624 |